# Crystal structures (calculated, from a machine-learned potential, ±0.03 eV/atom)

### Ca2VP3O11
Space group P2_1/c (No. 14), 68 atoms in the conventional cell
Cell: a = 6.374 Å, b = 6.599 Å, c = 18.982 Å, β = 99.08 °
Ca ×4 at 0.6679 0.1456 0.5780
Ca ×4 at 0.6698 0.4902 0.7729
V ×4 at 0.9461 0.6448 0.6223
P ×4 at 0.4281 0.6554 0.5883
P ×4 at 0.1704 0.2943 0.5488
P ×4 at 0.1840 0.4908 0.7734
O ×4 at 0.9797 0.3722 0.5818
O ×4 at 0.2728 0.7050 0.6393
O ×4 at 0.3091 0.1579 0.5984
O ×4 at 0.6325 0.5575 0.6253
O ×4 at 0.4714 0.8281 0.5413
O ×4 at 0.9078 0.7829 0.5260
O ×4 at 0.3094 0.4894 0.5347
O ×4 at 0.9842 0.5364 0.7189
O ×4 at 0.3268 0.3337 0.7483
O ×4 at 0.9073 0.9207 0.6587
O ×4 at 0.3144 0.6790 0.7963
Volume 197.1 Å³ per formula unit, formation energy -2.952 eV/atom

### CaW2P2O10
Space group Fddd (No. 70), 120 atoms in the conventional cell, origin choice 2
Cell: a = 7.447 Å, b = 12.025 Å, c = 15.700 Å
Ca ×8 at 0.6250 0.1250 0.6250
P ×16 at 0.8750 0.8750 0.6711
W ×16 at 0.7500 0.7500 0.5000
O ×32 at 0.5361 0.8614 0.5192
O ×16 at 0.3750 0.8750 0.7898
O ×32 at 0.1005 0.0216 0.8643
Volume 175.7 Å³ per formula unit, formation energy -2.421 eV/atom

### CaW3P3O13
Space group Pm (No. 6), 40 atoms in the conventional cell
Cell: a = 6.894 Å, b = 6.580 Å, c = 10.865 Å, β = 108.13 °
Ca ×1 at 0.2557 0.5000 0.7919
Ca ×1 at 0.7430 0.0000 0.2077
P ×1 at 0.7453 0.0000 0.4898
P ×1 at 0.2550 0.5000 0.5100
P ×1 at 0.2339 0.0000 0.2706
P ×1 at 0.7665 0.5000 0.7306
P ×1 at 0.6822 0.5000 0.0957
P ×1 at 0.3177 0.0000 0.9036
W ×1 at 0.6472 0.0000 0.7204
W ×1 at 0.3529 0.5000 0.2792
W ×1 at 0.2778 0.0000 0.5822
W ×2 at 0.0013 0.2478 0.0003
W ×1 at 0.7228 0.5000 0.4180
O ×1 at 0.6030 0.5000 0.2159
O ×2 at 0.2368 0.3153 0.5908
O ×1 at 0.1303 0.0000 0.3766
O ×2 at 0.8157 0.3080 0.1165
O ×1 at 0.4645 0.5000 0.4833
O ×1 at 0.1693 0.5000 0.0964
O ×1 at 0.5357 0.0000 0.5163
O ×2 at 0.1839 0.8082 0.8820
O ×1 at 0.9012 0.0000 0.6260
O ×1 at 0.0991 0.5000 0.3738
O ×2 at 0.3594 0.8127 0.2701
O ×1 at 0.8287 0.0000 0.9033
O ×2 at 0.6406 0.3126 0.7301
O ×1 at 0.5177 0.5000 0.9701
O ×1 at 0.8707 0.5000 0.6248
O ×2 at 0.7634 0.1844 0.4090
O ×1 at 0.3979 0.0000 0.7840
O ×1 at 0.9430 0.5000 0.8652
O ×1 at 0.0554 0.0000 0.1371
O ×1 at 0.4807 0.0000 0.0298
Volume 234.2 Å³ per formula unit, formation energy -2.160 eV/atom

### CaWP2O7
Space group P-1 (No. 2), 22 atoms in the conventional cell
Cell: a = 6.524 Å, b = 6.586 Å, c = 7.191 Å, α = 82.36 °, β = 69.76 °, γ = 83.31 °
Ca ×2 at 0.7215 0.1518 0.8602
P ×2 at 0.7606 0.8135 0.2643
P ×2 at 0.3707 0.3449 0.3156
W ×2 at 0.8996 0.2988 0.2408
O ×2 at 0.4046 0.2279 0.5159
O ×2 at 0.9128 0.9746 0.2634
O ×2 at 0.7132 0.4382 0.6500
O ×2 at 0.3961 0.6758 0.8352
O ×2 at 0.3783 0.1088 0.8623
O ×2 at 0.0904 0.3785 0.7946
O ×2 at 0.7837 0.7802 0.7326
Volume 143.2 Å³ per formula unit, formation energy -2.300 eV/atom